Crystal structures (calculated, from a machine-learned potential, ±1.2 kcal/mol per atom)

### Dy3Cu4Sn4
Space group Immm (No. 71), 22 atoms in the conventional cell
Cell: a = 4.414 Å, b = 6.888 Å, c = 14.545 Å
Dy ×2 at 0.5000 0.5000 0.0000; neighbours 6 Sn at 3.01–3.14 Å, 8 Cu at 3.58 Å, 6 Dy at 3.94–4.41 Å
Dy ×4 at 0.5000 0.0000 0.8684; neighbours 8 Sn at 3.13–3.66 Å, 6 Cu at 3.13–3.15 Å, 5 Dy at 3.83–4.41 Å
Cu ×8 at 0.0000 0.6890 0.8286; neighbours 3 Cu at 2.60–3.29 Å, 4 Sn at 2.60–2.70 Å, 5 Dy at 3.13–3.58 Å
Sn ×4 at 0.0000 0.0000 0.7159; neighbours 6 Cu at 2.64–2.70 Å, 5 Dy at 3.13–3.66 Å
Sn ×4 at 0.5000 0.7018 0.5000; neighbours 2 Cu at 2.60 Å, 1 Sn at 2.78 Å, 6 Dy at 3.01–3.24 Å
Volume 221.1 Å³ per formula unit, formation energy -163 kcal/mol

---

### Li3Ti4O8
Space group P2/m (No. 10), 15 atoms in the conventional cell
Cell: a = 4.870 Å, b = 5.674 Å, c = 4.914 Å, β = 90.70 °
Li ×1 at 0.0000 0.0000 0.5000; neighbours 6 O at 1.92–2.11 Å
Li ×2 at 0.5000 0.7589 0.0000; neighbours 6 O at 1.92–2.07 Å
Ti ×2 at 0.5000 0.7331 0.5000; neighbours 6 O at 2.01–2.12 Å, 1 Ti at 2.65 Å
Ti ×1 at 0.0000 0.5000 0.0000; neighbours 6 O at 2.00–2.06 Å, 2 Ti at 2.84 Å
Ti ×1 at 0.0000 0.0000 0.0000; neighbours 6 O at 1.99–2.01 Å, 2 Ti at 2.84 Å
O ×4 at 0.8148 0.7581 0.7677; neighbours 2 Li at 1.92–2.11 Å, 3 Ti at 1.99–2.06 Å
O ×2 at 0.3157 0.0000 0.7396; neighbours 3 Li at 1.92–2.07 Å, 3 Ti at 2.01–2.12 Å
O ×2 at 0.3260 0.5000 0.7556; neighbours 3 Ti at 2.00–2.02 Å, 2 Li at 2.07 Å
Volume 135.8 Å³ per formula unit, formation energy -991 kcal/mol